## Crystal structures (calculated, from a machine-learned potential, ±0.05 eV per atom)

KAuF6
Space group R-3m (No. 166), 24 atoms in the conventional cell
Cell: a = 7.529 Å, c = 7.201 Å
K ×3 at 0.0000 0.0000 0.5000; neighbours 12 F at 2.84–2.89 Å
Au ×3 at 0.0000 0.0000 0.0000; neighbours 6 F at 1.89 Å
F ×18 at 0.2175 0.7825 0.5083; neighbours 1 Au at 1.89 Å, 2 K at 2.84–2.89 Å
Volume 117.8 Å³ per formula unit, formation energy -12.11 eV per formula unit
Same arrangement of atoms: RbRuF6, KRuF6, PbPtF6, BaPbF6

Pr12Ni6Pb
Space group Im-3 (No. 204), 38 atoms in the conventional cell
Cell: a = 9.947 Å
Pr ×24 at 0.1955 0.3133 0.5000; neighbours 4 Ni at 2.71–3.60 Å, 1 Pb at 3.55 Å, 10 Pr at 3.67–3.89 Å
Ni ×12 at 0.5000 0.0000 0.8760; neighbours 1 Ni at 2.47 Å, 8 Pr at 2.71–3.60 Å
Pb ×2 at 0.0000 0.0000 0.0000; neighbours 12 Pr at 3.55 Å
Volume 492.1 Å³ per formula unit, formation energy -6.26 eV per formula unit
Same arrangement of atoms: Nd12Co6In, La12Co6In, Y12Ni6In, Sm12Co6In

CaHg11
Space group Cm (No. 8), 72 atoms in the conventional cell
Cell: a = 13.276 Å, b = 13.276 Å, c = 9.389 Å, β = 90.01 °
Ca ×2 at 0.9999 0.0000 0.4948; neighbours 16 Hg at 3.52–3.80 Å
Ca ×4 at 0.7487 0.2513 0.9999; neighbours 16 Hg at 3.52–3.82 Å
Hg ×2 at 0.5000 0.0000 0.5002; neighbours 12 Hg at 3.11 Å
Hg ×2 at 0.8462 0.0000 0.8462; neighbours 6 Hg at 2.89–2.91 Å
Hg ×4 at 0.5001 0.6540 0.8462; neighbours 6 Hg at 2.89–2.91 Å, 1 Ca at 3.81 Å
Hg ×2 at 0.8461 0.0000 0.1541; neighbours 6 Hg at 2.89–2.91 Å, 1 Ca at 3.80 Å
Hg ×4 at 0.5001 0.6541 0.1542; neighbours 6 Hg at 2.89–2.91 Å, 2 Ca at 3.80–3.82 Å
Hg ×2 at 0.1541 0.0000 0.8462; neighbours 6 Hg at 2.89–2.91 Å, 2 Ca at 3.82 Å
Hg ×2 at 0.1542 0.0000 0.1543; neighbours 6 Hg at 2.89–2.91 Å, 3 Ca at 3.80–3.82 Å
Hg ×2 at 0.6560 0.0000 0.0002; neighbours 8 Hg at 2.91–2.98 Å, 2 Ca at 3.56 Å
Hg ×4 at 0.5001 0.8442 0.0002; neighbours 8 Hg at 2.91–2.98 Å, 2 Ca at 3.54–3.56 Å
Hg ×4 at 0.3280 0.3280 0.6560; neighbours 8 Hg at 2.91–2.98 Å, 2 Ca at 3.56 Å
Hg ×4 at 0.3279 0.3278 0.3443; neighbours 8 Hg at 2.91–2.98 Å, 2 Ca at 3.53–3.56 Å
Hg ×4 at 0.1723 0.1722 0.3443; neighbours 8 Hg at 2.91–2.98 Å, 2 Ca at 3.53 Å
Hg ×4 at 0.1721 0.8280 0.6561; neighbours 8 Hg at 2.91–2.98 Å, 2 Ca at 3.53–3.57 Å
Hg ×2 at 0.3443 0.0000 0.0001; neighbours 8 Hg at 2.91–2.98 Å, 2 Ca at 3.54 Å
Hg ×2 at 0.7345 0.0000 0.5002; neighbours 9 Hg at 2.98–3.11 Å, 1 Ca at 3.52 Å
Hg ×4 at 0.5000 0.7655 0.5001; neighbours 9 Hg at 2.98–3.11 Å, 1 Ca at 3.53 Å
Hg ×4 at 0.6174 0.1172 0.7346; neighbours 9 Hg at 2.98–3.11 Å, 1 Ca at 3.52 Å
Hg ×4 at 0.6172 0.1173 0.2655; neighbours 9 Hg at 2.98–3.11 Å, 1 Ca at 3.53 Å
Hg ×4 at 0.3829 0.8827 0.2657; neighbours 9 Hg at 2.98–3.11 Å, 1 Ca at 3.53 Å
Hg ×4 at 0.3827 0.1173 0.7346; neighbours 9 Hg at 2.98–3.11 Å, 1 Ca at 3.52 Å
Hg ×2 at 0.2657 0.0000 0.5003; neighbours 9 Hg at 2.98–3.11 Å, 1 Ca at 3.53 Å
Volume 275.8 Å³ per formula unit, formation energy -1.74 eV per formula unit

Li3Co2Si2O8
Space group P2_1 (No. 4), 30 atoms in the conventional cell
Cell: a = 5.081 Å, b = 10.854 Å, c = 6.018 Å, β = 90.99 °
Li ×2 at 0.0502 0.8340 0.2424; neighbours 4 O at 1.91–2.04 Å
Li ×2 at 0.4585 0.1708 0.7551; neighbours 4 O at 1.89–2.18 Å
Li ×2 at 0.5530 0.6704 0.7626; neighbours 4 O at 1.84–2.07 Å
Co ×2 at 0.9440 0.5802 0.5082; neighbours 4 O at 1.83–1.91 Å
Co ×2 at 0.5754 0.4204 0.0264; neighbours 4 O at 1.91–2.01 Å
Si ×2 at 0.5594 0.9138 0.4866; neighbours 4 O at 1.60–1.66 Å
Si ×2 at 0.0699 0.5800 0.0042; neighbours 4 O at 1.60–1.67 Å
O ×2 at 0.4514 0.8393 0.2692; neighbours 1 Si at 1.62 Å, 2 Li at 1.89–2.04 Å, 1 Co at 1.99 Å
O ×2 at 0.5007 0.3352 0.2953; neighbours 1 Si at 1.60 Å, 1 Li at 1.84 Å, 1 Co at 1.91 Å
O ×2 at 0.8768 0.9347 0.4605; neighbours 1 Si at 1.64 Å, 1 Co at 1.83 Å, 1 Li at 1.93 Å
O ×2 at 0.5715 0.5536 0.4990; neighbours 1 Si at 1.66 Å, 1 Co at 1.91 Å, 2 Li at 1.99–2.03 Å
O ×2 at 0.0313 0.1566 0.7722; neighbours 1 Si at 1.67 Å, 1 Co at 1.89 Å, 2 Li at 1.97–2.18 Å
O ×2 at 0.9583 0.6534 0.7822; neighbours 1 Si at 1.65 Å, 1 Co at 1.83 Å, 1 Li at 2.07 Å
O ×2 at 0.9544 0.4432 0.0070; neighbours 1 Si at 1.60 Å, 1 Li at 1.91 Å, 1 Co at 1.95 Å
O ×2 at 0.3902 0.5832 0.0038; neighbours 1 Si at 1.63 Å, 2 Li at 1.89–1.93 Å, 1 Co at 2.01 Å
Volume 165.9 Å³ per formula unit, formation energy -34.92 eV per formula unit

Sr2NiClO3
Space group Imma (No. 74), 56 atoms in the conventional cell
Cell: a = 5.446 Å, b = 5.448 Å, c = 28.409 Å
Sr ×4 at 0.5000 0.7500 0.2016; neighbours 9 O at 2.38–2.75 Å
Sr ×4 at 0.0000 0.2500 0.2009; neighbours 9 O at 2.55–2.75 Å
Sr ×4 at 0.5000 0.7500 0.0790; neighbours 4 O at 2.52 Å, 5 Cl at 2.95–3.31 Å
Sr ×4 at 0.0000 0.2500 0.0785; neighbours 4 O at 2.52 Å, 5 Cl at 2.94–3.35 Å
Ni ×4 at 0.0000 0.7500 0.1472; neighbours 5 O at 1.91–2.01 Å
Ni ×4 at 0.5000 0.7500 0.8555; neighbours 5 O at 1.84–1.88 Å
Cl ×4 at 0.0000 0.7500 0.0392; neighbours 5 Sr at 2.94–3.35 Å
Cl ×4 at 0.5000 0.2500 0.0374; neighbours 5 Sr at 2.96–3.31 Å
O ×4 at 0.0000 0.7500 0.2146; neighbours 1 Ni at 1.91 Å, 5 Sr at 2.38–2.75 Å
O ×4 at 0.5000 0.2500 0.2093; neighbours 1 Ni at 1.84 Å, 5 Sr at 2.55–2.73 Å
O ×16 at 0.7435 0.0083 0.1360; neighbours 2 Ni at 1.88–2.01 Å, 4 Sr at 2.52–2.68 Å
Volume 105.4 Å³ per formula unit, formation energy -16.59 eV per formula unit

CuClF10
Space group P2_1/c (No. 14), 24 atoms in the conventional cell
Cell: a = 6.503 Å, b = 7.112 Å, c = 6.831 Å, β = 95.01 °
Cu ×2 at 0.0000 0.0000 0.0000; neighbours 4 F at 1.74 Å
Cl ×2 at 0.5000 0.0000 0.5000; neighbours 6 F at 1.55 Å
F ×4 at 0.6355 0.8332 0.5814; neighbours 1 Cl at 1.55 Å
F ×4 at 0.3917 0.0064 0.6939; neighbours 1 Cl at 1.55 Å
F ×4 at 0.3344 0.8596 0.4133; neighbours 1 Cl at 1.55 Å
F ×4 at 0.0080 0.8400 0.8067; neighbours 1 Cu at 1.75 Å
F ×4 at 0.7315 0.0059 0.9620; neighbours 1 Cu at 1.74 Å
Volume 157.4 Å³ per formula unit, formation energy -7.81 eV per formula unit